## Eu3Th polymorphs (calculated, machine-learned potential, ±3 kJ/mol)

A) Pm-3m, 154.8 Å³ per formula unit, energy above the lowest 2.3 kJ/mol; a = 5.369 Å
   Eu (0.000, 0.500, 0.500): 8 Eu at 3.80 Å, 4 Th at 3.80 Å
   Th (0.000, 0.000, 0.000): 12 Eu at 3.80 Å
B) I4/mmm, 154.8 Å³ per formula unit, energy above the lowest 0.0 kJ/mol; a = 5.363 Å, c = 10.764 Å
   Eu (0.000, 0.500, 0.250): 8 Eu at 3.79 Å, 4 Th at 3.80 Å
   Eu (0.500, 0.500, 0.000): 4 Th at 3.79 Å, 8 Eu at 3.80 Å
   Th (0.500, 0.500, 0.500): 12 Eu at 3.79 Å
C) Fm-3m, 155.9 Å³ per formula unit, energy above the lowest 3.9 kJ/mol; a = 8.544 Å
   Eu (0.750, 0.750, 0.750): 4 Th at 3.70 Å, 10 Eu at 3.70–4.27 Å
   Eu (0.000, 0.000, 0.000): 8 Eu at 3.70 Å, 6 Th at 4.27 Å
   Th (0.000, 0.500, 0.000): 14 Eu at 3.70–4.27 Å

* * *

## Relaxed crystal structures (±0.07 eV/atom)

### Eu3Th
Space group Pm-3m (No. 221), 4 atoms in the conventional cell
Cell: a = 5.369 Å
Eu ×3 at 0.0000 0.5000 0.5000; neighbours 8 Eu at 3.80 Å, 4 Th at 3.80 Å
Th ×1 at 0.0000 0.0000 0.0000; neighbours 12 Eu at 3.80 Å
Volume 154.8 Å³ per formula unit, formation energy 0.256 eV/atom
Same arrangement of atoms: ZnAl3, Ti3Nb, Gd3Y, BeAu3

### Eu3Th
Space group I4/mmm (No. 139), 8 atoms in the conventional cell
Cell: a = 5.363 Å, c = 10.764 Å
Eu ×4 at 0.0000 0.5000 0.2500; neighbours 8 Eu at 3.79 Å, 4 Th at 3.80 Å
Eu ×2 at 0.5000 0.5000 0.0000; neighbours 4 Th at 3.79 Å, 8 Eu at 3.80 Å
Th ×2 at 0.5000 0.5000 0.5000; neighbours 12 Eu at 3.79 Å
Volume 154.8 Å³ per formula unit, formation energy 0.250 eV/atom
Same arrangement of atoms: SrDy3, Tb3Dy, CsBa3, TcAg3

### Eu3Th
Space group Fm-3m (No. 225), 16 atoms in the conventional cell
Cell: a = 8.544 Å
Eu ×8 at 0.7500 0.7500 0.7500; neighbours 4 Th at 3.70 Å, 10 Eu at 3.70–4.27 Å
Eu ×4 at 0.0000 0.0000 0.0000; neighbours 8 Eu at 3.70 Å, 6 Th at 4.27 Å
Th ×4 at 0.0000 0.5000 0.0000; neighbours 14 Eu at 3.70–4.27 Å
Volume 155.9 Å³ per formula unit, formation energy 0.261 eV/atom
Same arrangement of atoms: NaTc3, Cs3Sb, Eu3Mo, Ca3Os

* * *

## Mixtures of solids and their lowest-energy products at 0 K

ThF4 + YF3: no products of lower energy found
TcCl4 + 2 Mg -> Tc + 2 MgCl2   -898 ± 13 kJ/mol
NdCl3 + Th: no products of lower energy found

* * *

ThF4 + Ag: no products of lower energy found
TiS2 + Bi: no products of lower energy found
3 Np2S5 + 10 Nd -> Np + 10 NdS + 5 NpS   -33.75 ± 3 eV

* * *

## Median bond lengths in relaxed crystals

- Th–F: neighbours 8, average length, median 2.33 Å, average length, middle 80% 2.32–2.34 Å, crystals 10, example Th6OF24
- Th–F: neighbours 9, average length, median 2.37 Å, average length, middle 80% 2.34–2.42 Å, crystals 24, example AuTh2F11

* * *

Th(IV)–F: neighbours 8; average length, median 2.33 Å; average length, middle 80% 2.29–2.34 Å; crystals 7; example Na2ThF6. Th(IV)–F: neighbours 9; average length, median 2.37 Å; average length, middle 80% 2.34–2.44 Å; crystals 18; example K2ThF6.